## Crystal structures (computed, ±1.2 kcal/mol per atom)

### NaAuGe
Space group Imm2 (No. 44), 12 atoms in the conventional cell
Cell: a = 4.394 Å, b = 7.176 Å, c = 7.475 Å
Na ×2 at 0.0000 0.5000 0.2817; neighbours 6 Au at 2.99–3.11 Å, 6 Ge at 3.22–3.29 Å, 4 Na at 3.57–3.71 Å
Na ×2 at 0.5000 0.5000 0.9060; neighbours 6 Ge at 3.06 Å, 6 Au at 3.14–3.37 Å, 4 Na at 3.57–3.71 Å
Ge ×4 at 0.5000 0.8226 0.1767; neighbours 1 Ge at 2.55 Å, 3 Au at 2.56 Å, 6 Na at 3.06–3.29 Å
Au ×4 at 0.0000 0.7957 0.0005; neighbours 3 Ge at 2.56 Å, 1 Au at 2.93 Å, 6 Na at 2.99–3.37 Å
Volume 58.9 Å³ per formula unit, formation energy -15 kcal/mol

---

### NdAu2Ge2
Space group I4/mmm (No. 139), 10 atoms in the conventional cell
Cell: a = 4.332 Å, c = 10.445 Å
Nd ×2 at 0.5000 0.5000 0.5000; neighbours 8 Ge at 3.29 Å, 8 Au at 3.39 Å, 4 Nd at 4.33 Å
Ge ×4 at 0.0000 0.0000 0.6154; neighbours 1 Ge at 2.41 Å, 4 Au at 2.58 Å, 4 Nd at 3.29 Å
Au ×4 at 0.5000 0.0000 0.7500; neighbours 4 Ge at 2.58 Å, 4 Au at 3.06 Å, 4 Nd at 3.39 Å
Volume 98.0 Å³ per formula unit, formation energy -67 kcal/mol

---

### NdAuGe
Space group P6_3mc (No. 186), 6 atoms in the conventional cell
Cell: a = 4.430 Å, c = 7.636 Å
Nd ×2 at 0.0000 0.0000 0.7506; neighbours 6 Ge at 3.04–3.35 Å, 6 Au at 3.09–3.29 Å, 8 Nd at 3.82–4.43 Å
Ge ×2 at 0.6667 0.3333 0.9668; neighbours 3 Au at 2.59 Å, 6 Nd at 3.04–3.35 Å
Au ×2 at 0.6667 0.3333 0.5226; neighbours 3 Ge at 2.59 Å, 6 Nd at 3.09–3.29 Å
Volume 64.9 Å³ per formula unit, formation energy -63 kcal/mol

---

### Pm2AuGe
Space group Fm-3m (No. 225), 16 atoms in the conventional cell
Cell: a = 7.248 Å
Pm ×8 at 0.2500 0.7500 0.2500; neighbours 4 Au at 3.14 Å, 4 Ge at 3.14 Å, 6 Pm at 3.62 Å
Ge ×4 at 0.5000 0.5000 0.5000; neighbours 8 Pm at 3.14 Å
Au ×4 at 0.0000 0.0000 0.0000; neighbours 8 Pm at 3.14 Å
Volume 95.2 Å³ per formula unit, formation energy -73 kcal/mol

---

### Pr2AuGe6
Space group P1 (No. 1), 9 atoms in the conventional cell
Cell: a = 4.156 Å, b = 4.189 Å, c = 11.168 Å, α = 79.77 °, β = 89.99 °, γ = 89.97 °
Pr ×1 at 0.5005 0.0950 0.7671; neighbours 4 Au at 3.13–3.30 Å, 10 Ge at 3.16–3.75 Å, 6 Pr at 4.15–4.19 Å
Pr ×1 at 0.5005 0.7537 0.4403; neighbours 10 Ge at 3.06–3.18 Å, 6 Pr at 4.15–4.19 Å
Ge ×1 at 0.0005 0.2129 0.5281; neighbours 2 Ge at 2.53 Å, 6 Pr at 3.10–3.35 Å
Ge ×1 at 0.4998 0.3554 0.2340; neighbours 3 Ge at 2.45–2.64 Å, 2 Pr at 3.08–3.10 Å
Ge ×1 at 0.0003 0.6528 0.6590; neighbours 1 Au at 2.47 Å, 2 Ge at 2.53 Å, 6 Pr at 3.16–3.20 Å
Ge ×1 at 0.9972 0.9751 0.0175; neighbours 2 Au at 2.46–2.66 Å, 3 Ge at 2.48–2.64 Å, 2 Pr at 3.44–3.46 Å
Ge ×1 at 0.4996 0.5882 0.0161; neighbours 3 Ge at 2.45–2.64 Å, 2 Au at 2.60 Å, 2 Pr at 3.18–3.75 Å
Ge ×1 at 0.0006 0.9639 0.2401; neighbours 3 Ge at 2.48–2.64 Å, 2 Pr at 3.06 Å
Au ×1 at 0.0010 0.5100 0.8838; neighbours 5 Ge at 2.46–2.66 Å, 4 Pr at 3.13–3.30 Å
Volume 191.3 Å³ per formula unit, formation energy -102 kcal/mol

---

### Rb3AuGe4
Space group Pmmn (No. 59), 16 atoms in the conventional cell, origin choice 2
Cell: a = 6.821 Å, b = 12.378 Å, c = 6.079 Å
Rb ×2 at 0.7500 0.7500 0.4325; neighbours 2 Au at 3.49 Å, 8 Ge at 3.60–3.96 Å, 8 Rb at 3.80–4.99 Å
Rb ×4 at 0.2500 0.0144 0.1679; neighbours 1 Au at 3.39 Å, 8 Ge at 3.56–3.86 Å, 8 Rb at 3.80–5.30 Å
Ge ×4 at 0.7500 0.3612 0.3270; neighbours 3 Ge at 2.55–2.75 Å, 1 Au at 2.60 Å, 6 Rb at 3.56–3.96 Å
Ge ×4 at 0.5498 0.2500 0.0554; neighbours 3 Ge at 2.55–2.73 Å, 1 Au at 2.61 Å, 6 Rb at 3.60–3.80 Å
Au ×2 at 0.7500 0.2500 0.6894; neighbours 4 Ge at 2.60 Å, 4 Rb at 3.39–3.49 Å
Volume 256.6 Å³ per formula unit, formation energy -43 kcal/mol

---

### ScAuGe
Space group F-43m (No. 216), 12 atoms in the conventional cell
Cell: a = 6.188 Å
Sc ×4 at 0.5000 0.5000 0.0000; neighbours 4 Au at 2.68 Å, 6 Ge at 3.09 Å
Ge ×4 at 0.5000 0.5000 0.5000; neighbours 4 Au at 2.68 Å, 6 Sc at 3.09 Å
Au ×4 at 0.2500 0.2500 0.7500; neighbours 4 Ge at 2.68 Å, 4 Sc at 2.68 Å
Volume 59.2 Å³ per formula unit, formation energy -49 kcal/mol

---

### Sm2AuGe6
Space group Cm (No. 8), 18 atoms in the conventional cell
Cell: a = 21.730 Å, b = 4.017 Å, c = 4.291 Å, β = 90.51 °
Sm ×2 at 0.2207 0.0000 0.4724; neighbours 10 Ge at 3.00–3.22 Å, 6 Sm at 4.02–4.29 Å
Sm ×2 at 0.3828 0.5000 0.4777; neighbours 4 Au at 3.10–3.32 Å, 10 Ge at 3.12–3.85 Å, 6 Sm at 4.02–4.29 Å
Ge ×2 at 0.0083 0.5000 0.4823; neighbours 2 Au at 2.46–2.72 Å, 3 Ge at 2.48–2.58 Å, 2 Sm at 3.39 Å
Ge ×2 at 0.1208 0.5000 0.5863; neighbours 3 Ge at 2.48–2.60 Å, 2 Sm at 3.00 Å
Ge ×2 at 0.0103 0.0000 0.1067; neighbours 3 Ge at 2.46–2.58 Å, 2 Au at 2.60 Å, 2 Sm at 3.21–3.85 Å
Ge ×2 at 0.1201 0.0000 0.9693; neighbours 3 Ge at 2.46–2.60 Å, 2 Sm at 3.06 Å
Ge ×2 at 0.3288 0.0000 0.9919; neighbours 1 Au at 2.46 Å, 2 Ge at 2.51 Å, 6 Sm at 3.12–3.22 Å
Ge ×2 at 0.2596 0.5000 0.9706; neighbours 2 Ge at 2.51 Å, 6 Sm at 3.05–3.44 Å
Au ×2 at 0.4416 0.0000 0.9428; neighbours 5 Ge at 2.46–2.72 Å, 4 Sm at 3.10–3.32 Å
Volume 187.3 Å³ per formula unit, formation energy -99 kcal/mol